# SrGeO3 polymorphs (computed, ±0.8 kcal/mol)

a) C2/c, 78.8 Å³ per formula unit, energy above the lowest 0.6 kcal/mol
   Sr: 8 O at 2.44–2.74 Å
   Ge: 4 O at 1.70–1.79 Å
   O: 1 to 2 Ge at 1.70–1.79 Å, 2 to 3 Sr at 2.44–2.74 Å

b) Pm-3m, 53.9 Å³ per formula unit, energy above the lowest 9.7 kcal/mol
   Sr: 12 O at 2.67 Å
   Ge: 6 O at 1.89 Å
   O: 2 Ge at 1.89 Å, 4 Sr at 2.67 Å

c) R-3, 62.7 Å³ per formula unit, energy above the lowest 19.9 kcal/mol
   Sr: 9 O at 2.36–3.23 Å
   Ge: 6 O at 1.90–1.95 Å
   O: 2 Ge at 1.90–1.95 Å, 3 Sr at 2.36–3.23 Å

d) P-62m, 78.6 Å³ per formula unit, energy above the lowest 14.9 kcal/mol
   Sr: 8 O at 2.44–2.92 Å
   Ge: 4 O at 1.71–1.78 Å
   O: 1 to 2 Ge at 1.71–1.78 Å, 2 to 3 Sr at 2.44–2.92 Å

e) P-1, 74.3 Å³ per formula unit, energy above the lowest 0.0 kcal/mol
   Sr: 6 to 8 O at 2.42–3.29 Å
   Ge: 4 O at 1.71–1.81 Å
   O: 1 to 2 Ge at 1.71–1.81 Å, 1 to 3 Sr at 2.42–3.29 Å

* * *

# LiSr2Ge3 polymorphs (±7 meV/atom)

A) Pnnm, 148.9 Å³ per formula unit, relative energy 6 meV/atom; a = 11.048 Å, b = 11.764 Å, c = 4.584 Å
   Sr (0.050, 0.850, 0.500): 7 Ge at 3.07–3.29 Å, 3 Li at 3.49–3.51 Å, 7 Sr at 3.69–4.58 Å
   Sr (0.321, 0.073, 0.500): 9 Ge at 3.28–3.49 Å, 4 Li at 3.42–3.93 Å, 7 Sr at 3.98–4.58 Å
   Li (0.640, 0.215, 0.500): 5 Ge at 2.78–2.92 Å, 7 Sr at 3.42–3.93 Å
   Ge (0.032, 0.399, 0.500): 2 Ge at 2.47–2.49 Å, 2 Li at 2.92 Å, 5 Sr at 3.07–3.48 Å
   Ge (0.254, 0.363, 0.500): 2 Ge at 2.49–2.59 Å, 2 Li at 2.78 Å, 5 Sr at 3.16–3.49 Å
   Ge (0.610, 0.457, 0.500): 2 Ge at 2.59–2.64 Å, 1 Li at 2.86 Å, 6 Sr at 3.16–3.29 Å
B) Fmmm, 146.8 Å³ per formula unit, relative energy 0 meV/atom; a = 8.672 Å, b = 9.060 Å, c = 14.946 Å
   Sr (0.000, 0.741, 0.000): 10 Ge at 3.31–3.42 Å, 2 Li at 3.42 Å, 8 Sr at 4.32–4.69 Å
   Sr (0.250, 0.750, 0.750): 8 Ge at 3.37 Å, 4 Li at 3.38 Å, 8 Sr at 4.32–4.53 Å
   Li (0.500, 0.000, 0.666): 3 Ge at 2.49 Å, 6 Sr at 3.38–3.42 Å
   Ge (0.752, 0.000, 0.917): 2 Ge at 2.48–2.51 Å, 1 Li at 2.49 Å, 6 Sr at 3.33–3.42 Å
   Ge (0.500, 0.000, 0.834): 1 Li at 2.50 Å, 2 Ge at 2.51 Å, 6 Sr at 3.31–3.38 Å
C) Fddd, 146.8 Å³ per formula unit, relative energy 1 meV/atom; a = 8.647 Å, b = 15.016 Å, c = 18.094 Å; origin choice 2
   Sr (0.875, 0.875, 0.497): 10 Ge at 3.29–3.45 Å, 2 Li at 3.41 Å, 8 Sr at 4.32–4.60 Å
   Sr (0.375, 0.875, 0.499): 8 Ge at 3.33–3.40 Å, 4 Li at 3.36–3.38 Å, 8 Sr at 4.32–4.60 Å
   Li (0.875, 0.708, 0.875): 3 Ge at 2.49 Å, 6 Sr at 3.36–3.41 Å
   Ge (0.124, 0.792, 0.378): 2 Ge at 2.49–2.51 Å, 1 Li at 2.51 Å, 6 Sr at 3.29–3.45 Å
   Ge (0.375, 0.542, 0.375): 2 Ge at 2.49 Å, 1 Li at 2.49 Å, 6 Sr at 3.34–3.41 Å

* * *

# Crystal structures (±0.05 eV per atom)

### TiCo2Ge
Space group Fm-3m (No. 225), 16 atoms in the conventional cell
Cell: a = 5.825 Å
Ti ×4 at 0.0000 0.0000 0.0000; neighbours 8 Co at 2.52 Å, 6 Ge at 2.91 Å
Co ×8 at 0.7500 0.7500 0.7500; neighbours 4 Ge at 2.52 Å, 4 Ti at 2.52 Å, 6 Co at 2.91 Å
Ge ×4 at 0.0000 0.5000 0.0000; neighbours 8 Co at 2.52 Å, 6 Ti at 2.91 Å
Volume 49.4 Å³ per formula unit, formation energy -2.14 eV per formula unit

### Ti4Co7Ge6
Space group Im-3m (No. 229), 34 atoms in the conventional cell
Cell: a = 7.637 Å
Ti ×8 at 0.7500 0.2500 0.2500; neighbours 8 Co at 2.70–3.31 Å, 6 Ge at 2.74 Å, 6 Ti at 3.82 Å
Co ×2 at 0.5000 0.5000 0.5000; neighbours 6 Ge at 2.39 Å, 8 Ti at 3.31 Å
Co ×12 at 0.0000 0.7500 0.5000; neighbours 4 Ge at 2.38 Å, 4 Co at 2.70 Å, 4 Ti at 2.70 Å
Ge ×12 at 0.5000 0.8131 0.5000; neighbours 5 Co at 2.38 Å, 4 Ti at 2.74 Å, 1 Ge at 2.86 Å
Volume 222.7 Å³ per formula unit, formation energy -9.15 eV per formula unit

* * *

# CaTiGeO5 polymorphs (±1.2 kcal/mol)

A) P2_1/c, 96.1 Å³ per formula unit, relative energy 0.0 kcal/mol; a = 6.638 Å, b = 8.859 Å, c = 7.158 Å, β = 114.0 °
   Ca (0.250, 0.421, 0.258): 7 O at 2.30–2.64 Å
   Ti (0.751, 0.245, 0.482): 6 O at 1.75–2.03 Å
   Ge (0.252, 0.433, 0.753): 4 O at 1.74 Å
   O (0.643, 0.457, 0.390): 1 Ge at 1.75 Å, 1 Ti at 2.02 Å, 2 Ca at 2.41–2.56 Å
   O (0.858, 0.041, 0.607): 1 Ge at 1.74 Å, 1 Ti at 2.01 Å, 2 Ca at 2.40–2.64 Å
   O (0.442, 0.309, 0.923): 1 Ge at 1.75 Å, 1 Ti at 1.98 Å, 1 Ca at 2.44 Å
   O (0.749, 0.319, 0.750): 2 Ti at 1.75–2.03 Å, 1 Ca at 2.30 Å
   O (0.062, 0.309, 0.581): 1 Ge at 1.75 Å, 1 Ti at 1.97 Å, 1 Ca at 2.46 Å

B) Cc, 96.1 Å³ per formula unit, relative energy 0.1 kcal/mol; a = 6.638 Å, b = 8.861 Å, c = 7.154 Å, β = 113.9 °
   Ca (0.001, 0.829, 0.750): 7 O at 2.30–2.61 Å
   Ti (0.999, 0.505, 0.985): 6 O at 1.75–2.03 Å
   Ge (0.000, 0.817, 0.252): 4 O at 1.74 Å
   O (0.998, 0.431, 0.253): 2 Ti at 1.75–2.03 Å, 1 Ca at 2.30 Å
   O (0.690, 0.441, 0.425): 1 Ge at 1.75 Å, 1 Ti at 1.98 Å, 1 Ca at 2.46 Å
   O (0.310, 0.442, 0.082): 1 Ge at 1.74 Å, 1 Ti at 1.97 Å, 1 Ca at 2.44 Å
   O (0.894, 0.293, 0.893): 1 Ge at 1.75 Å, 1 Ti at 2.02 Å, 2 Ca at 2.40–2.59 Å
   O (0.108, 0.291, 0.610): 1 Ge at 1.75 Å, 1 Ti at 2.01 Å, 2 Ca at 2.41–2.61 Å

* * *

# TiNiGe polymorphs (±7 meV/atom)

1) F-43m, 49.8 Å³ per formula unit, relative energy 769 meV/atom
   Ti: 4 Ni at 2.53 Å, 4 Ge at 2.53 Å
   Ni: 4 Ti at 2.53 Å, 6 Ge at 2.92 Å
   Ge: 4 Ti at 2.53 Å, 6 Ni at 2.92 Å

2) Pnma, 41.4 Å³ per formula unit, relative energy 0 meV/atom
   Ti: 5 Ge at 2.61–2.68 Å, 6 Ni at 2.76–2.97 Å, 6 Ti at 3.25–3.73 Å
   Ni: 4 Ge at 2.36–2.41 Å, 2 Ni at 2.69 Å, 6 Ti at 2.76–2.97 Å
   Ge: 4 Ni at 2.36–2.41 Å, 5 Ti at 2.61–2.68 Å

* * *

# Ti3Ge polymorphs (±0.6 kcal/mol)

1) I-4, 67.0 Å³ per formula unit, relative energy 0.0 kcal/mol
   Ti: 2 Ge at 2.61–2.74 Å, 13 Ti at 2.79–4.00 Å
   Ti: 4 Ge at 2.62–2.68 Å, 12 Ti at 2.86–4.00 Å
   Ti: 3 Ge at 2.58–2.76 Å, 11 Ti at 2.81–3.80 Å
   Ge: 9 Ti at 2.58–2.76 Å
2) Fm-3m, 63.3 Å³ per formula unit, relative energy 20.0 kcal/mol
   Ti: 10 Ti at 2.74–3.16 Å, 4 Ge at 2.74 Å
   Ti: 8 Ti at 2.74 Å, 6 Ge at 3.16 Å
   Ge: 14 Ti at 2.74–3.16 Å

* * *

# MgTiGe2O6 polymorphs (±1.5 kcal/mol)

1) C2/c, 110.2 Å³ per formula unit, energy above the lowest 17.8 kcal/mol
   Mg: 6 O at 2.03–2.56 Å
   Ti: 6 O at 1.85–2.11 Å
   Ge: 4 O at 1.85–1.89 Å, 1 Ge at 2.52 Å
   O: 1 to 2 Ge at 1.85–1.89 Å, 1 Mg at 2.03–2.56 Å, 0 to 2 Ti at 1.85–2.11 Å
2) P2_1/c, 127.0 Å³ per formula unit, energy above the lowest 0.0 kcal/mol
   Mg: 5 O at 1.99–2.29 Å
   Ti: 6 O at 1.79–2.16 Å
   Ge: 3 to 4 O at 1.70–1.94 Å
   O: 0 to 2 Ge at 1.70–1.94 Å, 0 to 1 Mg at 1.99–2.29 Å, 0 to 2 Ti at 1.79–2.16 Å

* * *

# Na4MgTi2Ge2O10 polymorphs (±3 kcal/mol)

1) P4mm, 246.8 Å³ per formula unit, energy above the lowest 66.1 kcal/mol
   Na: 6 O at 2.43–2.59 Å
   Mg: 5 O at 1.76–1.99 Å
   Ti: 5 O at 1.73–2.37 Å
   Ge: 4 O at 1.74–1.77 Å
   O: 0 to 1 Ge at 1.74–1.77 Å, 1 Ti at 1.73–2.37 Å, 2 to 4 Na at 2.43–2.59 Å, 0 to 1 Mg at 1.76–1.99 Å
2) Cm, 247.1 Å³ per formula unit, energy above the lowest 0.0 kcal/mol
   Na: 5 to 6 O at 2.21–3.03 Å
   Mg: 5 O at 1.96–2.06 Å
   Ti: 5 O at 1.76–2.22 Å
   Ge: 4 O at 1.72–1.81 Å
   O: 0 to 1 Ge at 1.72–1.81 Å, 1 Ti at 1.76–2.22 Å, 2 to 4 Na at 2.21–3.03 Å, 0 to 1 Mg at 1.96–2.06 Å
3) Pm, 254.6 Å³ per formula unit, energy above the lowest 0.1 kcal/mol
   Na: 4 to 5 O at 2.21–2.38 Å
   Mg: 4 O at 1.92–2.12 Å
   Ti: 5 O at 1.71–2.07 Å
   Ge: 2 to 4 O at 1.73–1.96 Å
   O: 0 to 1 Ge at 1.73–1.96 Å, 1 Ti at 1.71–2.07 Å, 0 to 2 Na at 2.21–2.38 Å, 0 to 1 Mg at 1.92–2.12 Å
4) P-4m2, 249.1 Å³ per formula unit, energy above the lowest 17.9 kcal/mol
   Na: 6 O at 2.21–2.95 Å
   Mg: 4 O at 1.97 Å
   Ti: 5 O at 1.70–2.03 Å
   Ge: 4 O at 1.75–2.18 Å
   O: 0 to 1 Ge at 1.75–2.18 Å, 1 Ti at 1.70–2.03 Å, 2 to 4 Na at 2.21–2.95 Å, 0 to 1 Mg at 1.97 Å